# Relaxed crystal structures (calculated, machine-learned potential, ±0.03 eV per atom)

LiFeP4O13
Space group P1 (No. 1), 76 atoms in the conventional cell
Cell: a = 8.604 Å, b = 10.014 Å, c = 12.709 Å, α = 82.78 °, β = 79.92 °, γ = 69.08 °
Li: neighbours 3 to 4 O at 1.80–2.26 Å
Fe: neighbours 6 O at 1.92–2.08 Å
P: neighbours 4 O at 1.45–1.64 Å
O: neighbours 1 to 2 P at 1.45–1.64 Å, 0 to 1 Fe at 1.92–2.08 Å, 0 to 2 Li at 1.80–2.26 Å
Volume 251.2 Å³ per formula unit, formation energy -39.21 eV per formula unit

LiFeP2O7
Space group P1 (No. 1), 88 atoms in the conventional cell
Cell: a = 9.515 Å, b = 9.589 Å, c = 10.989 Å, α = 90.16 °, β = 101.38 °, γ = 90.20 °
Li: neighbours 4 to 5 O at 1.77–2.35 Å
Fe: neighbours 5 to 6 O at 1.83–2.33 Å
P: neighbours 4 O at 1.45–1.61 Å
O: neighbours 1 to 2 P at 1.45–1.61 Å, 0 to 2 Li at 1.77–2.35 Å, 0 to 2 Fe at 1.83–2.33 Å
Volume 122.9 Å³ per formula unit, formation energy -25.69 eV per formula unit

Li2FeP2O8
Space group P2_1/c (No. 14), 26 atoms in the conventional cell
Cell: a = 4.874 Å, b = 7.745 Å, c = 8.619 Å, β = 119.97 °
Li ×4 at 0.5196 0.6286 0.4124; neighbours 5 O at 1.80–2.18 Å
Fe ×2 at 0.5000 0.0000 0.5000; neighbours 6 O at 1.82–2.17 Å
P ×4 at 0.8452 0.8144 0.3057; neighbours 4 O at 1.48–1.58 Å
O ×4 at 0.2313 0.1272 0.5442; neighbours 1 P at 1.58 Å, 1 Fe at 1.82 Å, 1 Li at 2.18 Å
O ×4 at 0.2167 0.8115 0.4056; neighbours 1 P at 1.57 Å, 1 Fe at 1.89 Å, 1 Li at 2.03 Å
O ×4 at 0.2785 0.4363 0.3463; neighbours 1 P at 1.48 Å, 2 Li at 1.80–1.87 Å
O ×4 at 0.7133 0.6318 0.2562; neighbours 1 P at 1.52 Å, 1 Li at 1.99 Å, 1 Fe at 2.17 Å
Volume 140.9 Å³ per formula unit, formation energy -29.00 eV per formula unit

LiFe4P3O12
Space group P2_1/c (No. 14), 80 atoms in the conventional cell
Cell: a = 6.218 Å, b = 9.726 Å, c = 17.256 Å, β = 109.23 °
Li ×4 at 0.5911 0.7889 0.4232; neighbours 3 O at 1.88–1.95 Å
Fe ×4 at 0.0986 0.0411 0.0948; neighbours 5 O at 1.97–2.13 Å
Fe ×4 at 0.1403 0.4902 0.1361; neighbours 6 O at 2.01–2.28 Å
Fe ×4 at 0.0430 0.2619 0.2915; neighbours 6 O at 2.03–2.27 Å
Fe ×4 at 0.4505 0.7483 0.6909; neighbours 5 O at 2.01–2.12 Å
P ×4 at 0.0325 0.7149 0.0362; neighbours 4 O at 1.52–1.55 Å
P ×4 at 0.3351 0.5537 0.3336; neighbours 4 O at 1.51–1.58 Å
P ×4 at 0.2795 0.9631 0.2844; neighbours 4 O at 1.52–1.57 Å
O ×4 at 0.0277 0.8703 0.0220; neighbours 1 P at 1.53 Å, 2 Fe at 2.04–2.09 Å
O ×4 at 0.2667 0.6215 0.2454; neighbours 1 P at 1.58 Å, 3 Fe at 2.12–2.27 Å
O ×4 at 0.2175 0.9029 0.1955; neighbours 1 P at 1.57 Å, 3 Fe at 2.08–2.19 Å
O ×4 at 0.0931 0.3504 0.0465; neighbours 1 P at 1.52 Å, 1 Li at 1.95 Å, 1 Fe at 2.01 Å
O ×4 at 0.2748 0.1197 0.2783; neighbours 1 P at 1.53 Å, 2 Fe at 2.06 Å
O ×4 at 0.6682 0.6041 0.6775; neighbours 1 P at 1.55 Å, 2 Fe at 2.01–2.14 Å
O ×4 at 0.9061 0.6758 0.0970; neighbours 1 P at 1.55 Å, 2 Fe at 2.03–2.28 Å
O ×4 at 0.7239 0.3398 0.9221; neighbours 1 P at 1.54 Å, 2 Fe at 2.09–2.24 Å
O ×4 at 0.4266 0.3957 0.6163; neighbours 1 P at 1.53 Å, 1 Li at 1.91 Å, 1 Fe at 2.04 Å
O ×4 at 0.1624 0.5989 0.3724; neighbours 1 P at 1.51 Å, 1 Fe at 1.97 Å
O ×4 at 0.0905 0.9033 0.3137; neighbours 1 P at 1.54 Å, 2 Fe at 2.08–2.21 Å
O ×4 at 0.4853 0.0899 0.6664; neighbours 1 P at 1.52 Å, 1 Li at 1.88 Å, 1 Fe at 2.18 Å
Volume 246.3 Å³ per formula unit, formation energy -43.82 eV per formula unit